# Crystal structure (computed, from a machine-learned potential, ±0.03 eV per atom)

SiO2
Space group Ia-3d (No. 230), 288 atoms in the conventional cell
Cell: a = 17.293 Å
Si ×96 at 0.1511 0.3868 0.2434; neighbours 4 O at 1.61 Å
O ×96 at 0.6295 0.9824 0.5520; neighbours 2 Si at 1.61 Å
O ×96 at 0.6618 0.4383 0.1790; neighbours 2 Si at 1.62 Å
Volume 53.9 Å³ per formula unit, formation energy -9.34 eV per formula unit